## Crystal structures (calculated, ±5 kJ/mol per atom)

### Ho4NiB14
Space group P4/mnc (No. 128), 38 atoms in the conventional cell
Cell: a = 7.183 Å, c = 7.420 Å
Ho ×8; neighbours 16 B at 2.64–2.99 Å, 1 Ni at 2.76 Å, 7 Ho at 3.54–3.91 Å
Ni ×2; neighbours 8 B at 2.15 Å, 4 Ho at 2.76 Å
B ×16; neighbours 4 B at 1.74–1.82 Å, 1 Ni at 2.15 Å, 4 Ho at 2.65–2.76 Å
B ×8; neighbours 3 B at 1.74–1.80 Å, 6 Ho at 2.72–2.99 Å
B ×4; neighbours 5 B at 1.65–1.74 Å, 4 Ho at 2.64 Å
Volume 191.4 Å³ per formula unit, formation energy -1226 kJ/mol

### HoNiB4
Space group I4/mmm (No. 139), 48 atoms in the conventional cell
Cell: a = 7.478 Å, c = 8.482 Å
Ho ×4; neighbours 16 B at 2.76–2.85 Å, 4 Ni at 3.05 Å, 5 Ho at 3.42–3.76 Å
Ho ×4; neighbours 16 B at 2.77–2.83 Å, 4 Ni at 2.94 Å, 6 Ho at 3.76–4.24 Å
Ni ×8; neighbours 6 B at 2.06–2.17 Å, 2 Ni at 2.40 Å, 4 Ho at 2.94–3.05 Å
B ×16; neighbours 4 B at 1.67–1.74 Å, 1 Ni at 2.06 Å, 4 Ho at 2.81–2.83 Å
B ×16; neighbours 3 B at 1.69–1.74 Å, 2 Ni at 2.17 Å, 4 Ho at 2.76–2.85 Å
Volume 59.3 Å³ per formula unit, formation energy -351 kJ/mol

### HoBO3
Space group P-1 (No. 2), 60 atoms in the conventional cell
Cell: a = 7.162 Å, b = 8.922 Å, c = 9.779 Å, α = 81.32 °, β = 85.68 °, γ = 77.02 °
Ho ×2; neighbours 8 O at 2.30–2.46 Å
Ho ×2; neighbours 10 O at 2.25–3.05 Å
Ho ×2; neighbours 8 O at 2.27–2.46 Å
Ho ×2; neighbours 10 O at 2.26–2.95 Å
Ho ×2; neighbours 8 O at 2.17–3.02 Å
Ho ×2; neighbours 8 O at 2.25–2.53 Å
B ×2; neighbours 3 O at 1.37–1.40 Å
B ×2; neighbours 4 O at 1.43–1.54 Å
B ×2; neighbours 4 O at 1.42–1.53 Å
B ×2; neighbours 4 O at 1.45–1.54 Å
B ×2; neighbours 4 O at 1.43–1.53 Å
B ×2; neighbours 3 O at 1.35–1.40 Å
O ×2; neighbours 1 B at 1.45 Å, 3 Ho at 2.25–2.46 Å
O ×2; neighbours 2 B at 1.40–1.54 Å, 2 Ho at 2.49–2.67 Å
O ×2; neighbours 1 B at 1.45 Å, 3 Ho at 2.26–2.41 Å
O ×2; neighbours 1 B at 1.43 Å, 3 Ho at 2.29–2.42 Å
O ×2; neighbours 1 B at 1.37 Å, 3 Ho at 2.24–3.05 Å
O ×2; neighbours 1 B at 1.37 Å, 3 Ho at 2.35–2.39 Å
O ×2; neighbours 1 B at 1.42 Å, 3 Ho at 2.31–2.48 Å
O ×2; neighbours 2 B at 1.51–1.54 Å, 2 Ho at 2.41–2.46 Å
O ×2; neighbours 2 B at 1.48–1.53 Å, 2 Ho at 2.38–2.44 Å
O ×2; neighbours 1 B at 1.45 Å, 3 Ho at 2.25–2.95 Å
O ×2; neighbours 1 B at 1.46 Å, 3 Ho at 2.29–2.33 Å
O ×2; neighbours 2 B at 1.40–1.53 Å, 2 Ho at 2.36–2.44 Å
O ×2; neighbours 1 B at 1.36 Å, 3 Ho at 2.29–2.44 Å
O ×2; neighbours 1 B at 1.51 Å, 4 Ho at 2.28–3.02 Å
O ×2; neighbours 1 B at 1.35 Å, 3 Ho at 2.34–2.46 Å
O ×2; neighbours 1 B at 1.44 Å, 3 Ho at 2.17–2.59 Å
O ×2; neighbours 1 B at 1.43 Å, 3 Ho at 2.32–2.38 Å
O ×2; neighbours 1 B at 1.49 Å, 4 Ho at 2.31–3.05 Å
Volume 50.1 Å³ per formula unit, formation energy -1652 kJ/mol

## Crystal structures (±0.03 eV per atom)

HoBO3
Space group R-3c (No. 167), 30 atoms in the conventional cell
Cell: a = 4.950 Å, c = 16.634 Å
Ho ×6 at 0.3333 0.6667 0.1667; neighbours 6 O at 2.27 Å
B ×6 at 0.6667 0.3333 0.0833; neighbours 3 O at 1.38 Å
O ×18 at 0.9450 0.3333 0.0833; neighbours 1 B at 1.38 Å, 2 Ho at 2.27 Å
Volume 58.8 Å³ per formula unit, formation energy -17.16 eV per formula unit

---

HoBO3
Space group Ama2 (No. 40), 20 atoms in the conventional cell
Cell: a = 8.481 Å, b = 6.453 Å, c = 4.262 Å
Ho ×4 at 0.0000 0.5000 0.4399; neighbours 8 O at 2.23–2.78 Å
B ×4 at 0.7500 0.3630 0.8700; neighbours 3 O at 1.36–1.38 Å
O ×8 at 0.8967 0.3298 0.0023; neighbours 1 B at 1.38 Å, 3 Ho at 2.32–2.78 Å
O ×4 at 0.7500 0.9302 0.0664; neighbours 1 B at 1.36 Å, 2 Ho at 2.23 Å
Volume 58.3 Å³ per formula unit, formation energy -16.88 eV per formula unit

---

Ho2B4O9
Space group P-1 (No. 2), 30 atoms in the conventional cell
Cell: a = 6.109 Å, b = 6.373 Å, c = 7.445 Å, α = 102.57 °, β = 97.23 °, γ = 102.49 °
Ho ×2 at 0.1130 0.3240 0.6416; neighbours 9 O at 2.28–2.61 Å
Ho ×2 at 0.4523 0.9090 0.7140; neighbours 10 O at 2.24–2.59 Å
B ×2 at 0.0042 0.8539 0.8095; neighbours 3 O at 1.36–1.39 Å
B ×2 at 0.2676 0.6658 0.0193; neighbours 4 O at 1.44–1.50 Å
B ×2 at 0.3745 0.6432 0.3488; neighbours 4 O at 1.46–1.54 Å
B ×2 at 0.3387 0.3175 0.0728; neighbours 4 O at 1.42–1.48 Å
O ×2 at 0.0684 0.9550 0.6745; neighbours 1 B at 1.36 Å, 3 Ho at 2.38–2.57 Å
O ×2 at 0.1377 0.7155 0.8556; neighbours 2 B at 1.39–1.50 Å, 2 Ho at 2.52–2.61 Å
O ×2 at 0.2244 0.4274 0.9593; neighbours 2 B at 1.42–1.44 Å, 1 Ho at 2.28 Å
O ×2 at 0.2201 0.5931 0.4768; neighbours 1 B at 1.46 Å, 3 Ho at 2.33–2.40 Å
O ×2 at 0.2357 0.7371 0.2117; neighbours 2 B at 1.46–1.54 Å, 2 Ho at 2.51 Å
O ×2 at 0.1886 0.1297 0.1204; neighbours 2 B at 1.36–1.48 Å, 1 Ho at 2.46 Å
O ×2 at 0.4191 0.1816 0.5545; neighbours 1 B at 1.47 Å, 3 Ho at 2.24–2.35 Å
O ×2 at 0.4956 0.2093 0.9787; neighbours 2 B at 1.46–1.49 Å, 2 Ho at 2.37–2.56 Å
O ×2 at 0.5370 0.5374 0.7484; neighbours 2 B at 1.45 Å, 2 Ho at 2.58 Å
Volume 135.8 Å³ per formula unit, formation energy -48.30 eV per formula unit

---

Ho4B6O15
Space group C2/c (No. 15), 100 atoms in the conventional cell
Cell: a = 11.609 Å, b = 4.348 Å, c = 18.740 Å, β = 96.74 °
Ho ×8 at 0.1324 0.2071 0.5986; neighbours 9 O at 2.22–3.07 Å
Ho ×8 at 0.3626 0.7131 0.6962; neighbours 10 O at 2.23–3.09 Å
B ×8 at 0.3307 0.6902 0.5255; neighbours 4 O at 1.45–1.53 Å
B ×8 at 0.4323 0.2293 0.8055; neighbours 4 O at 1.42–1.50 Å
B ×8 at 0.4035 0.2049 0.5872; neighbours 4 O at 1.45–1.49 Å
O ×8 at 0.1801 0.2617 0.3615; neighbours 1 B at 1.45 Å, 3 Ho at 2.22–2.55 Å
O ×8 at 0.2096 0.2962 0.0496; neighbours 2 B at 1.50–1.53 Å, 3 Ho at 2.55–3.09 Å
O ×8 at 0.0144 0.1755 0.1212; neighbours 2 B at 1.46–1.50 Å, 3 Ho at 2.23–3.07 Å
O ×8 at 0.4353 0.0980 0.3030; neighbours 1 B at 1.42 Å, 3 Ho at 2.24–2.48 Å
O ×8 at 0.4163 0.1280 0.0699; neighbours 2 B at 1.45–1.49 Å, 2 Ho at 2.60 Å
O ×8 at 0.1279 0.8780 0.9791; neighbours 2 B at 1.45–1.46 Å, 1 Ho at 2.26 Å
O ×8 at 0.1813 0.1304 0.2040; neighbours 1 B at 1.45 Å, 3 Ho at 2.23–2.49 Å
O ×4 at 0.5000 0.3685 0.7500; neighbours 2 B at 1.50 Å, 2 Ho at 2.33 Å
Volume 234.8 Å³ per formula unit, formation energy -82.64 eV per formula unit

---

HoBO3
Space group Cmcm (No. 63), 60 atoms in the conventional cell
Cell: a = 11.302 Å, b = 6.514 Å, c = 8.774 Å
Ho ×8 at 0.6703 0.0000 0.5000; neighbours 8 O at 2.24–2.45 Å
Ho ×4 at 0.5000 0.5000 0.5000; neighbours 8 O at 2.26–2.42 Å
B ×8 at 0.8796 0.7861 0.7500; neighbours 4 O at 1.44–1.50 Å
B ×4 at 0.5000 0.0757 0.2500; neighbours 4 O at 1.45–1.50 Å
O ×8 at 0.6086 0.0565 0.7500; neighbours 2 B at 1.50 Å, 2 Ho at 2.33 Å
O ×16 at 0.8249 0.8412 0.8924; neighbours 1 B at 1.44 Å, 3 Ho at 2.24–2.42 Å
O ×8 at 0.5000 0.1843 0.1056; neighbours 1 B at 1.45 Å, 3 Ho at 2.26–2.45 Å
O ×4 at 0.0000 0.1177 0.2500; neighbours 2 B at 1.50 Å, 2 Ho at 2.32 Å
Volume 53.8 Å³ per formula unit, formation energy -17.35 eV per formula unit

---

HoScB2O6
Space group R-3 (No. 148), 30 atoms in the conventional cell
Cell: a = 4.853 Å, c = 15.870 Å
Ho ×3 at 0.0000 0.0000 0.0000; neighbours 6 O at 2.28 Å
Sc ×3 at 0.6667 0.3333 0.8333; neighbours 6 O at 2.11 Å
B ×6 at 0.3333 0.6667 0.9117; neighbours 3 O at 1.38 Å
O ×18 at 0.6070 0.6477 0.9130; neighbours 1 B at 1.38 Å, 1 Sc at 2.11 Å, 1 Ho at 2.28 Å
Volume 107.9 Å³ per formula unit, formation energy -34.34 eV per formula unit